# Relaxed crystal structure (calculated, ±0.05 eV per atom)

ZrRuSb
Space group F-43m (No. 216), 12 atoms in the conventional cell
Cell: a = 6.273 Å
Zr ×4 at 0.5000 0.0000 0.5000; neighbours 4 Ru at 2.72 Å, 6 Sb at 3.14 Å
Sb ×4 at 0.0000 0.0000 0.5000; neighbours 4 Ru at 2.72 Å, 6 Zr at 3.14 Å
Ru ×4 at 0.7500 0.2500 0.7500; neighbours 4 Sb at 2.72 Å, 4 Zr at 2.72 Å
Volume 61.7 Å³ per formula unit, formation energy -1.85 eV per formula unit